Relaxed crystal structures (calculated, ±1.2 kcal/mol per atom)

### Li5V6O5F19
Space group P1 (No. 1), 35 atoms in the conventional cell
Cell: a = 5.029 Å, b = 5.362 Å, c = 16.672 Å, α = 97.22 °, β = 98.40 °, γ = 91.63 °
Li ×1 at 0.8841 0.8156 0.7817; neighbours 4 F at 1.83–2.15 Å, 2 O at 2.23–2.26 Å
Li ×1 at 0.9469 0.7880 0.1633; neighbours 4 F at 1.82–1.96 Å
Li ×1 at 0.5370 0.2536 0.8358; neighbours 3 F at 1.76–1.87 Å, 1 O at 2.21 Å
Li ×1 at 0.9888 0.5435 0.8982; neighbours 4 F at 1.82–2.12 Å, 2 O at 2.18–2.34 Å
Li ×1 at 0.0198 0.5084 0.4944; neighbours 4 F at 1.83–2.03 Å
V ×1 at 0.3426 0.8209 0.6817; neighbours 2 O at 1.65–2.07 Å, 4 F at 1.81–2.07 Å
V ×1 at 0.2373 0.6274 0.3168; neighbours 1 O at 1.63 Å, 5 F at 1.84–2.27 Å
V ×1 at 0.9706 0.0337 0.9911; neighbours 2 O at 1.63–2.29 Å, 4 F at 1.81–1.96 Å
V ×1 at 0.4725 0.5237 0.0093; neighbours 2 O at 1.61–2.39 Å, 4 F at 1.82–1.97 Å
V ×1 at 0.8791 0.3182 0.6821; neighbours 2 O at 1.65–2.03 Å, 4 F at 1.81–2.12 Å
V ×1 at 0.6968 0.1536 0.3090; neighbours 5 F at 1.72–1.90 Å, 1 O at 1.98 Å
O ×1 at 0.4826 0.4442 0.3408; neighbours 2 V at 1.63–1.98 Å
O ×1 at 0.0636 0.0830 0.7076; neighbours 2 V at 1.65–2.07 Å, 1 Li at 2.26 Å
O ×1 at 0.2355 0.7103 0.0244; neighbours 2 V at 1.61–2.29 Å, 1 Li at 2.34 Å
O ×1 at 0.7959 0.2580 0.9553; neighbours 2 V at 1.63–2.39 Å, 2 Li at 2.18–2.21 Å
O ×1 at 0.1702 0.5969 0.7139; neighbours 2 V at 1.65–2.03 Å, 1 Li at 2.23 Å
F ×1 at 0.3141 0.2095 0.0287; neighbours 2 V at 1.93 Å
F ×1 at 0.9572 0.3667 0.2753; neighbours 2 V at 1.90–1.94 Å
F ×1 at 0.0685 0.8871 0.8869; neighbours 2 Li at 1.85–1.91 Å, 1 V at 1.95 Å
F ×1 at 0.2102 0.7648 0.5739; neighbours 1 V at 1.81 Å, 1 Li at 1.91 Å
F ×1 at 0.7162 0.5447 0.1021; neighbours 1 V at 1.82 Å, 1 Li at 1.82 Å
F ×1 at 0.0846 0.6834 0.4110; neighbours 1 Li at 1.83 Å, 1 V at 1.84 Å
F ×1 at 0.2567 0.6587 0.2088; neighbours 1 Li at 1.83 Å, 1 V at 1.84 Å
F ×1 at 0.5517 0.9420 0.7878; neighbours 2 Li at 1.77–1.83 Å, 1 V at 1.95 Å
F ×1 at 0.4401 0.9488 0.3470; neighbours 2 V at 1.90–1.95 Å
F ×1 at 0.5384 0.1393 0.6563; neighbours 2 V at 1.91–2.07 Å
F ×1 at 0.8958 0.8759 0.2777; neighbours 2 V at 1.88–2.27 Å, 1 Li at 1.96 Å
F ×1 at 0.3168 0.4122 0.8956; neighbours 2 Li at 1.76–1.82 Å, 1 V at 1.95 Å
F ×1 at 0.9219 0.0380 0.0968; neighbours 1 V at 1.81 Å, 1 Li at 1.84 Å
F ×1 at 0.5127 0.1303 0.2130; neighbours 1 V at 1.72 Å
F ×1 at 0.7935 0.4369 0.7936; neighbours 3 Li at 1.87–2.11 Å, 1 V at 2.00 Å
F ×1 at 0.9069 0.3234 0.5754; neighbours 1 V at 1.81 Å, 1 Li at 1.91 Å
F ×1 at 0.8810 0.2102 0.4091; neighbours 1 V at 1.77 Å, 1 Li at 2.03 Å
F ×1 at 0.7121 0.7455 0.9631; neighbours 2 V at 1.96 Å, 1 Li at 2.12 Å
F ×1 at 0.6630 0.6475 0.6668; neighbours 2 V at 1.92–2.12 Å, 1 Li at 2.15 Å
Volume 440.7 Å³ per formula unit, formation energy -2349 kcal/mol

---

### LiIrAl2
Space group Fm-3m (No. 225), 16 atoms in the conventional cell
Cell: a = 5.985 Å
Li ×4 at 0.5000 0.5000 0.5000; neighbours 8 Al at 2.59 Å, 6 Ir at 2.99 Å
Al ×8 at 0.2500 0.7500 0.2500; neighbours 4 Ir at 2.59 Å, 4 Li at 2.59 Å, 6 Al at 2.99 Å
Ir ×4 at 0.5000 0.5000 0.0000; neighbours 8 Al at 2.59 Å, 6 Li at 2.99 Å
Volume 53.6 Å³ per formula unit, formation energy -65 kcal/mol
Same arrangement of atoms: MnFe2Ge, Sc2RuPd, WRu2Zn, CoRhAl2

---

### Cr2O5
Space group Pmmn (No. 59), 14 atoms in the conventional cell, origin choice 2
Cell: a = 3.594 Å, b = 10.887 Å, c = 4.611 Å
Cr ×4 at 0.7500 0.5974 0.8824; neighbours 5 O at 1.56–1.90 Å
O ×2 at 0.7500 0.7500 0.0065; neighbours 2 Cr at 1.76 Å
O ×4 at 0.7500 0.6022 0.5454; neighbours 1 Cr at 1.56 Å
O ×4 at 0.2500 0.5688 0.9917; neighbours 3 Cr at 1.89 Å
Volume 90.2 Å³ per formula unit, formation energy -279 kcal/mol

---

### CsBa2SnS4Cl
Space group P2_1/c (No. 14), 36 atoms in the conventional cell
Cell: a = 9.922 Å, b = 8.786 Å, c = 12.469 Å, β = 90.79 °
Cs ×4 at 0.0217 0.0850 0.8275; neighbours 7 S at 3.48–3.96 Å, 2 Cl at 3.67–3.76 Å
Ba ×4 at 0.4800 0.0944 0.8214; neighbours 6 S at 3.18–3.72 Å, 2 Cl at 3.19–3.25 Å
Ba ×4 at 0.7526 0.1031 0.5226; neighbours 6 S at 3.12–3.24 Å, 2 Cl at 3.17–3.73 Å
Sn ×4 at 0.7423 0.8124 0.9009; neighbours 4 S at 2.36–2.38 Å
S ×4 at 0.0599 0.1751 0.5577; neighbours 1 Sn at 2.36 Å, 2 Ba at 3.14–3.24 Å, 3 Cs at 3.48–3.96 Å
S ×4 at 0.7191 0.8731 0.7153; neighbours 1 Sn at 2.38 Å, 3 Ba at 3.16–3.35 Å, 2 Cs at 3.65–3.78 Å
S ×4 at 0.4461 0.1579 0.5618; neighbours 1 Sn at 2.36 Å, 4 Ba at 3.12–3.72 Å
S ×4 at 0.7166 0.0389 0.0014; neighbours 1 Sn at 2.37 Å, 3 Ba at 3.18–3.26 Å, 2 Cs at 3.51–3.77 Å
Cl ×4 at 0.2833 0.8291 0.7261; neighbours 4 Ba at 3.17–3.73 Å, 2 Cs at 3.67–3.76 Å
Volume 271.7 Å³ per formula unit, formation energy -387 kcal/mol